# Relaxed crystal structure (computed, ±0.7 kcal/mol per atom)

CuPbErSe3
Space group Pnma (No. 62), 24 atoms in the conventional cell
Cell: a = 10.430 Å, b = 4.023 Å, c = 13.321 Å
Er ×4 at 0.0162 0.7500 0.2429; neighbours 6 Se at 2.81–2.85 Å
Cu ×4 at 0.2611 0.2500 0.2202; neighbours 4 Se at 2.43–2.49 Å
Pb ×4 at 0.7740 0.7500 0.4954; neighbours 7 Se at 3.09–3.25 Å
Se ×4 at 0.7627 0.7500 0.1695; neighbours 2 Cu at 2.49 Å, 2 Er at 2.82 Å, 2 Pb at 3.09 Å
Se ×4 at 0.9541 0.2500 0.3862; neighbours 1 Cu at 2.46 Å, 2 Er at 2.85 Å, 3 Pb at 3.11–3.25 Å
Se ×4 at 0.5800 0.2500 0.3952; neighbours 1 Cu at 2.43 Å, 2 Er at 2.81 Å, 2 Pb at 3.15 Å
Volume 139.8 Å³ per formula unit, formation energy -162 kcal/mol